Polymorphs of ZnTiGe2O6 (calculated, machine-learned potential, ±1.5 kcal/mol)

a) C2/c, 110.9 Å³ per formula unit, relative energy 16.7 kcal/mol; a = 10.506 Å, b = 8.725 Å, c = 4.964 Å, β = 102.8 °
   Ti: 6 O at 1.88–2.12 Å
   Zn: 4 O at 1.99–2.02 Å
   Ge: 4 O at 1.84–1.89 Å, 1 Ge at 2.53 Å
   O: 1 to 2 Ge at 1.84–1.89 Å, 0 to 1 Zn at 1.99–2.02 Å, 0 to 2 Ti at 1.88–2.12 Å
b) P2_1/c, 126.6 Å³ per formula unit, relative energy 0.0 kcal/mol; a = 11.582 Å, b = 8.412 Å, c = 5.263 Å, β = 98.9 °
   Ti: 6 O at 1.83–2.13 Å
   Zn: 4 O at 1.95–2.22 Å
   Ge: 3 to 4 O at 1.70–1.94 Å
   O: 0 to 2 Ge at 1.70–1.94 Å, 0 to 1 Zn at 1.95–2.22 Å, 0 to 2 Ti at 1.83–2.13 Å

Polymorphs of ZnNiGe2O6

a) C2/c, 107.9 Å³ per formula unit, energy above the lowest 0.0 kcal/mol
   Zn: 6 O at 2.00–2.27 Å
   Ni: 6 O at 2.04–2.11 Å
   Ge: 4 O at 1.71–1.79 Å
   O: 1 to 2 Ge at 1.71–1.79 Å, 1 Zn at 2.00–2.27 Å, 0 to 2 Ni at 2.04–2.11 Å

b) P2_1/c, 111.7 Å³ per formula unit, energy above the lowest 1.7 kcal/mol
   Zn: 5 O at 1.98–2.29 Å
   Ni: 6 O at 2.03–2.14 Å
   Ge: 4 O at 1.71–1.78 Å
   O: 1 to 2 Ge at 1.71–1.78 Å, 0 to 1 Zn at 1.98–2.29 Å, 0 to 2 Ni at 2.03–2.14 Å

Crystal structure (±0.03 eV per atom)

### K2ZnGe2O6
Space group C222_1 (No. 20), 44 atoms in the conventional cell
Cell: a = 6.320 Å, b = 9.779 Å, c = 10.790 Å
K ×8 at 0.1123 0.8275 0.9235; neighbours 9 O at 2.67–3.38 Å
Zn ×4 at 0.0000 0.7990 0.2500; neighbours 4 O at 1.94–1.97 Å
Ge ×8 at 0.3408 0.0089 0.3610; neighbours 4 O at 1.72–1.79 Å
O ×8 at 0.2867 0.1758 0.3225; neighbours 1 Ge at 1.72 Å, 1 Zn at 1.97 Å, 3 K at 2.75–3.18 Å
O ×8 at 0.1200 0.0923 0.6166; neighbours 1 Ge at 1.73 Å, 1 Zn at 1.94 Å, 3 K at 2.67–3.01 Å
O ×4 at 0.4959 0.0000 0.5000; neighbours 2 Ge at 1.79 Å, 4 K at 3.11–3.38 Å
O ×4 at 0.0000 0.4263 0.2500; neighbours 2 Ge at 1.76 Å, 2 K at 3.19 Å
Volume 166.7 Å³ per formula unit, formation energy -22.61 eV per formula unit

### NaZnGe3P3S3O24
Space group P1 (No. 1), 105 atoms in the conventional cell
Cell: a = 8.077 Å, b = 8.097 Å, c = 21.159 Å, α = 89.73 °, β = 89.82 °, γ = 60.16 °
Na: neighbours 6 to 7 O at 2.23–3.02 Å
Zn: neighbours 6 O at 1.94–2.22 Å
Ge: neighbours 6 O at 1.78–1.98 Å
P: neighbours 4 O at 1.48–1.55 Å
S: neighbours 4 O at 1.43–1.50 Å
O: neighbours 0 to 1 S at 1.43–1.50 Å, 0 to 1 Ge at 1.78–1.98 Å, 0 to 1 P at 1.48–1.55 Å, 0 to 1 Zn at 1.94–2.22 Å, 0 to 1 Na at 2.23–3.02 Å
Volume 400.1 Å³ per formula unit, formation energy -69.12 eV per formula unit

ZnQGe2O6 (P2_1/c), Q = V, Cr, Fe, Co and Ni (±3 kJ/mol per atom)

| compound | a (Å) | b (Å) | c (Å) | β (°) | Q–O distance (Å) | formation energy (kJ/mol) |
| --- | --- | --- | --- | --- | --- | --- |
| ZnVGe2O6 | 9.691 | 9.133 | 5.383 | 103.6 | 2.09 | −1932 |
| ZnCrGe2O6 | 9.812 | 8.998 | 5.493 | 106.0 | 2.02 | −1844 |
| ZnFeGe2O6 | 9.648 | 9.133 | 5.405 | 103.7 | 2.05 | −1798 |
| ZnCoGe2O6 | 9.612 | 9.053 | 5.383 | 103.1 | 2.05 | −1764 |
| ZnNiGe2O6 | 9.575 | 8.961 | 5.347 | 103.1 | 2.03 | −1761 |

Crystal structures (±0.05 eV per atom)

### Zn2GeS4
Space group I-42m (No. 121), 14 atoms in the conventional cell
Cell: a = 5.430 Å, c = 9.928 Å
Zn ×4 at 0.0000 0.5000 0.7500; neighbours 4 S at 2.34 Å
Ge ×2 at 0.0000 0.0000 0.0000; neighbours 4 S at 2.21 Å
S ×8 at 0.2468 0.2468 0.8847; neighbours 1 Ge at 2.21 Å, 2 Zn at 2.34 Å
Volume 146.4 Å³ per formula unit, formation energy -5.49 eV per formula unit
Same arrangement of atoms: Zn2GeSe4, Ag2CdI4, Zn2GaSe4

### MgNb4N4O4
Space group P1 (No. 1), 13 atoms in the conventional cell
Cell: a = 3.922 Å, b = 6.556 Å, c = 6.570 Å, α = 68.05 °, β = 89.84 °, γ = 80.71 °
Mg ×1 at 0.3422 0.0902 0.0175; neighbours 4 O at 2.03–2.26 Å, 2 N at 2.38–2.48 Å
Nb ×1 at 0.8373 0.2211 0.2968; neighbours 3 N at 1.97–2.22 Å, 3 O at 1.99–2.08 Å
Nb ×1 at 0.7796 0.3830 0.6626; neighbours 4 N at 2.01–2.18 Å, 2 O at 2.13–2.18 Å, 1 Nb at 2.83 Å
Nb ×1 at 0.2472 0.6181 0.3283; neighbours 4 N at 1.91–2.22 Å, 2 O at 2.13–2.41 Å, 1 Nb at 2.83 Å
Nb ×1 at 0.1407 0.7756 0.7192; neighbours 3 O at 1.90–2.16 Å, 3 N at 2.04–2.23 Å
N ×1 at 0.8585 0.0909 0.6210; neighbours 3 Nb at 1.97–2.04 Å
N ×1 at 0.7776 0.5264 0.3047; neighbours 4 Nb at 2.00–2.18 Å
N ×1 at 0.2606 0.4435 0.6903; neighbours 4 Nb at 2.01–2.23 Å, 1 Mg at 2.48 Å
N ×1 at 0.1746 0.8914 0.3759; neighbours 3 Nb at 1.91–2.22 Å, 1 Mg at 2.38 Å
O ×1 at 0.3291 0.2966 0.2279; neighbours 3 Nb at 1.99–2.41 Å, 1 Mg at 2.26 Å
O ×1 at 0.8171 0.1782 0.0044; neighbours 2 Mg at 2.03 Å, 2 Nb at 2.05–2.13 Å
O ×1 at 0.2485 0.8079 0.9858; neighbours 2 Nb at 1.90–2.13 Å, 1 Mg at 2.03 Å
O ×1 at 0.6978 0.6787 0.7461; neighbours 3 Nb at 1.93–2.18 Å
Volume 154.3 Å³ per formula unit, formation energy -22.69 eV per formula unit

### Eu2ZnGa
Space group Fm-3m (No. 225), 16 atoms in the conventional cell
Cell: a = 7.542 Å
Eu ×8 at 0.2500 0.2500 0.2500; neighbours 4 Ga at 3.27 Å, 4 Zn at 3.27 Å, 6 Eu at 3.77 Å
Zn ×4 at 0.5000 0.0000 0.5000; neighbours 8 Eu at 3.27 Å
Ga ×4 at 0.5000 0.5000 0.5000; neighbours 8 Eu at 3.27 Å
Volume 107.3 Å³ per formula unit, formation energy -1.41 eV per formula unit
Same arrangement of atoms: Eu2ZnHg, Rb2AuHg, Dy2OsZn, Lu2AuHg

### Li8VO5F
Space group P6_3 (No. 173), 30 atoms in the conventional cell
Cell: a = 5.537 Å, c = 10.661 Å
Li ×6 at 0.6815 0.7057 0.2712; neighbours 3 O at 1.89–1.99 Å, 1 F at 2.15 Å
Li ×6 at 0.6302 0.6147 0.6222; neighbours 3 O at 1.88–2.17 Å, 1 F at 2.00 Å
Li ×2 at 0.6667 0.3333 0.9150; neighbours 4 O at 1.90–2.18 Å
Li ×2 at 0.6667 0.3333 0.4321; neighbours 3 O at 1.86 Å
V ×2 at 0.0000 0.0000 0.4863; neighbours 4 O at 1.86–2.01 Å
O ×6 at 0.6732 0.6720 0.4477; neighbours 1 V at 1.86 Å, 4 Li at 1.86–1.90 Å
O ×2 at 0.6667 0.3333 0.7102; neighbours 7 Li at 1.91–2.18 Å
O ×2 at 0.0000 0.0000 0.1752; neighbours 6 Li at 1.99–2.17 Å, 1 V at 2.01 Å
F ×2 at 0.6667 0.3333 0.2037; neighbours 6 Li at 2.00–2.15 Å
Volume 141.6 Å³ per formula unit, formation energy -34.07 eV per formula unit
Same arrangement of atoms: Li8NiO5F, Li8FeO5F

### Nd3S4
Space group I-43d (No. 220), 28 atoms in the conventional cell
Cell: a = 8.456 Å
Nd ×12 at 0.0000 0.7500 0.1250; neighbours 8 S at 2.85–3.00 Å
S ×16 at 0.8250 0.8250 0.8250; neighbours 6 Nd at 2.85–3.00 Å
Volume 151.2 Å³ per formula unit, formation energy -16.95 eV per formula unit
Same arrangement of atoms: La3S4, Eu3S4, Ce3Se4, Np3Se4

### Sr5Ir2N6
Space group C2/c (No. 15), 52 atoms in the conventional cell
Cell: a = 10.356 Å, b = 7.180 Å, c = 12.803 Å, β = 103.85 °
Sr ×8 at 0.0543 0.7420 0.9996; neighbours 6 N at 2.66–3.04 Å
Sr ×8 at 0.6635 0.3800 0.7242; neighbours 5 N at 2.56–2.72 Å
Sr ×4 at 0.0000 0.3788 0.7500; neighbours 6 N at 2.56–2.84 Å
Ir ×8 at 0.2668 0.5576 0.5486; neighbours 3 N at 1.82–1.94 Å
N ×8 at 0.4461 0.5468 0.6265; neighbours 1 Ir at 1.89 Å, 5 Sr at 2.59–2.84 Å
N ×8 at 0.1385 0.5417 0.6364; neighbours 1 Ir at 1.94 Å, 5 Sr at 2.56–2.72 Å
N ×8 at 0.7914 0.5086 0.5922; neighbours 1 Ir at 1.82 Å, 4 Sr at 2.56–3.04 Å
Volume 231.1 Å³ per formula unit, formation energy -4.57 eV per formula unit

### Ba2MgCuBi2F14
Space group C2/c (No. 15), 80 atoms in the conventional cell
Cell: a = 14.241 Å, b = 5.127 Å, c = 16.327 Å, β = 91.37 °
Ba ×8 at 0.3199 0.5790 0.1312; neighbours 10 F at 2.62–3.38 Å
Mg ×4 at 0.0000 0.5507 0.2500; neighbours 4 F at 1.90 Å
Cu ×4 at 0.5000 0.0000 0.5000; neighbours 4 F at 1.91–1.93 Å
Bi ×8 at 0.3919 0.5405 0.3790; neighbours 7 F at 2.17–2.56 Å
F ×8 at 0.0168 0.1743 0.8273; neighbours 1 Mg at 1.90 Å, 1 Bi at 2.27 Å, 1 Ba at 2.74 Å
F ×8 at 0.3588 0.8224 0.9426; neighbours 1 Bi at 2.19 Å, 2 Ba at 2.83–3.38 Å
F ×8 at 0.2579 0.1033 0.0997; neighbours 1 Bi at 2.19 Å, 2 Ba at 2.64–2.87 Å
F ×8 at 0.4704 0.8581 0.1045; neighbours 1 Cu at 1.91 Å, 1 Bi at 2.56 Å, 1 Ba at 2.62 Å
F ×8 at 0.3233 0.3231 0.2803; neighbours 1 Bi at 2.17 Å, 2 Ba at 2.76–2.82 Å
F ×8 at 0.3970 0.8211 0.2628; neighbours 1 Mg at 1.90 Å, 1 Bi at 2.38 Å, 1 Ba at 2.69 Å
F ×8 at 0.0731 0.8123 0.4827; neighbours 1 Cu at 1.93 Å, 1 Bi at 2.42 Å, 1 Ba at 2.79 Å
Volume 297.9 Å³ per formula unit, formation energy -60.60 eV per formula unit

### Nd6Fe13Cu
Space group I4/mcm (No. 140), 80 atoms in the conventional cell
Cell: a = 8.052 Å, c = 22.075 Å
Nd ×8 at 0.5000 0.5000 0.1130; neighbours 1 Cu at 3.02 Å, 12 Fe at 3.05–3.25 Å, 5 Nd at 3.48–4.99 Å
Nd ×16 at 0.6628 0.1628 0.3082; neighbours 4 Fe at 2.87–3.25 Å, 10 Nd at 3.25–4.26 Å, 2 Cu at 3.28 Å
Fe ×4 at 0.5000 0.0000 0.5000; neighbours 12 Fe at 2.41–2.56 Å
Fe ×16 at 0.7078 0.5667 0.0000; neighbours 11 Fe at 2.41–3.51 Å, 2 Nd at 3.05 Å
Fe ×16 at 0.6778 0.1778 0.4381; neighbours 9 Fe at 2.44–2.73 Å, 3 Nd at 2.87–3.17 Å
Fe ×16 at 0.8845 0.3845 0.4007; neighbours 7 Fe at 2.49–2.64 Å, 5 Nd at 3.06–3.25 Å
Cu ×4 at 0.0000 0.0000 0.2500; neighbours 10 Nd at 3.02–3.28 Å
Volume 357.8 Å³ per formula unit, formation energy 0.09 eV per formula unit
Same arrangement of atoms: Pr6Fe13Cu, Nd6Fe13Sb, Pr6Fe13Zn, Nd6Fe13Cd

E4Zn5Ge6 (Cmc2_1), E = Ho, Er, Tm and Lu (±5 kJ/mol per atom)

compound	a (Å)	b (Å)	c (Å)	volume per formula unit (Å³)	formation energy (kJ/mol)
Ho4Zn5Ge6	4.188	18.416	15.125	291.6	-911
Er4Zn5Ge6	4.175	18.372	15.084	289.3	-897
Tm4Zn5Ge6	4.168	18.344	15.047	287.6	-871
Lu4Zn5Ge6	4.150	18.240	14.964	283.2	-801

Polymorphs of Na6ZnSi2Ge3P4O24 (±30 kJ/mol)

1) P1, 449.5 Å³ per formula unit, relative energy 19.4 kJ/mol; a = 8.556 Å, b = 8.565 Å, c = 8.595 Å, α = 60.2 °, β = 89.8 °, γ = 60.3 °
   Na: 6 to 8 O at 2.20–2.85 Å
   Zn: 5 O at 1.95–2.16 Å
   Si: 4 O at 1.58–1.66 Å
   Ge: 6 O at 1.78–2.03 Å
   P: 4 O at 1.49–1.57 Å
   O: 0 to 1 Si at 1.58–1.66 Å, 0 to 1 Ge at 1.78–2.03 Å, 0 to 3 Na at 2.20–2.85 Å, 0 to 1 P at 1.49–1.57 Å, 0 to 1 Zn at 1.95–2.16 Å

2) P1, 448.9 Å³ per formula unit, relative energy 0.0 kJ/mol; a = 8.566 Å, b = 8.575 Å, c = 21.153 Å, α = 89.9 °, β = 89.8 °, γ = 60.1 °
   Na: 6 to 8 O at 2.22–3.04 Å
   Zn: 5 to 6 O at 1.92–2.34 Å
   Si: 4 O at 1.56–1.67 Å
   Ge: 6 O at 1.78–2.15 Å
   P: 4 O at 1.48–1.58 Å
   O: 0 to 1 P at 1.48–1.58 Å, 0 to 1 Zn at 1.92–2.34 Å, 0 to 3 Na at 2.22–3.04 Å, 0 to 1 Ge at 1.78–2.15 Å, 0 to 1 Si at 1.56–1.67 Å

Polymorphs of Li2ZnGe (±3 kJ/mol)

a) Fm-3m, 57.4 Å³ per formula unit, energy above the lowest 55.5 kJ/mol; a = 6.123 Å
   Li (0.250, 0.750, 0.250): 4 Zn at 2.65 Å, 4 Ge at 2.65 Å, 6 Li at 3.06 Å
   Zn (0.000, 0.000, 0.000): 8 Li at 2.65 Å
   Ge (0.000, 0.500, 0.000): 8 Li at 2.65 Å

b) P-3m1, 64.8 Å³ per formula unit, energy above the lowest 0.0 kJ/mol; a = 4.271 Å, c = 16.402 Å
   Li (0.333, 0.667, 0.209): 4 Ge at 2.73–2.82 Å, 4 Li at 2.75–2.81 Å, 3 Zn at 2.82 Å
   Li (0.333, 0.667, 0.041): 4 Ge at 2.73–2.82 Å, 4 Li at 2.75–2.82 Å, 3 Zn at 2.83 Å
   Li (0.667, 0.333, 0.459): 4 Ge at 2.72–2.82 Å, 4 Li at 2.74–2.81 Å, 3 Zn at 2.82 Å
   Li (0.667, 0.333, 0.292): 4 Ge at 2.73–2.82 Å, 4 Li at 2.74–2.81 Å, 3 Zn at 2.82 Å
   Zn (0.000, 0.000, 0.125): 3 Ge at 2.47 Å, 6 Li at 2.82 Å
   Zn (0.000, 0.000, 0.625): 3 Ge at 2.47 Å, 6 Li at 2.82 Å
   Ge (0.667, 0.333, 0.625): 3 Zn at 2.47 Å, 8 Li at 2.72–2.82 Å
   Ge (0.667, 0.333, 0.125): 3 Zn at 2.47 Å, 8 Li at 2.73–2.82 Å

c) F-43m, 56.9 Å³ per formula unit, energy above the lowest 5.2 kJ/mol; a = 6.105 Å
   Li (0.750, 0.750, 0.250): 4 Ge at 2.64 Å, 4 Li at 2.64 Å, 6 Zn at 3.05 Å
   Li (0.000, 0.500, 0.000): 4 Zn at 2.64 Å, 4 Li at 2.64 Å, 6 Ge at 3.05 Å
   Zn (0.250, 0.250, 0.750): 4 Ge at 2.64 Å, 10 Li at 2.64–3.05 Å
   Ge (0.000, 0.000, 0.000): 10 Li at 2.64–3.05 Å, 4 Zn at 2.64 Å

d) P6_3/mmc, 64.8 Å³ per formula unit, energy above the lowest 0.0 kJ/mol; a = 4.272 Å, c = 8.206 Å
   Li (0.667, 0.333, 0.418): 4 Ge at 2.73–2.82 Å, 4 Li at 2.75–2.81 Å, 3 Zn at 2.82 Å
   Zn (0.000, 0.000, 0.250): 3 Ge at 2.47 Å, 6 Li at 2.82 Å
   Ge (0.333, 0.667, 0.250): 3 Zn at 2.47 Å, 8 Li at 2.73–2.82 Å

Polymorphs of ZnFeGe2O6 (±7 meV/atom)

A) P2_1/c, 115.7 Å³ per formula unit, energy above the lowest 4 meV/atom; a = 9.648 Å, b = 9.133 Å, c = 5.405 Å, β = 103.7 °
   Zn: 5 O at 1.96–2.33 Å
   Fe: 6 O at 2.05–2.19 Å
   Ge: 4 O at 1.71–1.79 Å
   O: 1 to 2 Ge at 1.71–1.79 Å, 0 to 1 Zn at 1.96–2.33 Å, 0 to 2 Fe at 2.05–2.19 Å

B) C2/c, 111.2 Å³ per formula unit, energy above the lowest 0 meV/atom; a = 9.692 Å, b = 9.064 Å, c = 5.166 Å, β = 101.4 °
   Zn: 6 O at 2.00–2.29 Å
   Fe: 6 O at 2.08–2.16 Å
   Ge: 4 O at 1.71–1.79 Å
   O: 1 to 2 Ge at 1.71–1.79 Å, 1 Zn at 2.00–2.29 Å, 0 to 2 Fe at 2.08–2.16 Å